## Relaxed crystal structures (calculated, machine-learned potential, ±1.2 kcal/mol per atom)

### Nb16N9
Space group Immm (No. 71), 50 atoms in the conventional cell
Cell: a = 6.082 Å, b = 8.767 Å, c = 12.146 Å
Nb ×8 at 0.2538 0.5000 0.3775; neighbours 2 N at 2.19 Å
Nb ×4 at 0.5000 0.7535 0.5000; neighbours 5 N at 2.15 Å
Nb ×8 at 0.0000 0.7487 0.7486; neighbours 4 N at 2.14–2.15 Å
Nb ×8 at 0.2532 0.5000 0.8729; neighbours 3 N at 2.18 Å
Nb ×4 at 0.0000 0.2471 0.5000; neighbours 4 N at 2.16 Å
N ×16 at 0.7494 0.7498 0.6254; neighbours 6 Nb at 2.14–2.19 Å
N ×2 at 0.0000 0.5000 0.0000; neighbours 6 Nb at 2.16–2.18 Å
Volume 323.8 Å³ per formula unit, formation energy -529 kcal/mol

---

### K10Zn4Sn4S17
Space group R3m (No. 160), 105 atoms in the conventional cell
Cell: a = 14.100 Å, c = 16.911 Å
K ×9 at 0.6679 0.8339 0.8334; neighbours 8 S at 3.49–3.56 Å
K ×9 at 0.1522 0.3045 0.3503; neighbours 6 S at 3.14–3.73 Å
K ×9 at 0.2348 0.1174 0.4493; neighbours 6 S at 3.05–3.30 Å
K ×3 at 0.0000 0.0000 0.6615; neighbours 6 S at 3.13–3.35 Å
Zn ×3 at 0.0000 0.0000 0.8641; neighbours 4 S at 2.31–2.33 Å
Zn ×9 at 0.4886 0.2443 0.3785; neighbours 4 S at 2.30–2.34 Å
Sn ×9 at 0.1843 0.3686 0.5908; neighbours 4 S at 2.33–2.40 Å
Sn ×3 at 0.0000 0.0000 0.2281; neighbours 4 S at 2.33–2.39 Å
S ×3 at 0.0000 0.0000 0.0004; neighbours 4 Zn at 2.30 Å
S ×9 at 0.0961 0.1922 0.5391; neighbours 1 Sn at 2.33 Å, 4 K at 3.05–3.47 Å
S ×3 at 0.0000 0.0000 0.3659; neighbours 1 Sn at 2.33 Å, 6 K at 3.19–3.73 Å
S ×9 at 0.9115 0.8230 0.8126; neighbours 1 Zn at 2.33 Å, 1 Sn at 2.40 Å, 4 K at 3.14–3.53 Å
S ×18 at 0.3910 0.3293 0.3360; neighbours 1 Zn at 2.34 Å, 1 Sn at 2.40 Å, 4 K at 3.22–3.50 Å
S ×9 at 0.4805 0.2402 0.5170; neighbours 1 Zn at 2.34 Å, 1 Sn at 2.39 Å, 4 K at 3.17–3.56 Å
Volume 970.5 Å³ per formula unit, formation energy -921 kcal/mol

---

### NaPrSi6O14
Space group Ibam (No. 72), 176 atoms in the conventional cell
Cell: a = 7.648 Å, b = 15.383 Å, c = 19.628 Å
Na ×4 at 0.5000 0.0000 0.7500; neighbours 8 O at 2.35–2.74 Å
Na ×4 at 0.0000 0.0000 0.5000; neighbours 8 O at 2.55–2.63 Å
Pr ×8 at 0.5000 0.7712 0.2500; neighbours 8 O at 2.31–2.76 Å
Si ×16 at 0.1502 0.1197 0.3525; neighbours 4 O at 1.58–1.65 Å
Si ×8 at 0.7322 0.8342 0.5000; neighbours 4 O at 1.60 Å
Si ×8 at 0.6789 0.1331 0.5000; neighbours 4 O at 1.60 Å
Si ×16 at 0.2388 0.9222 0.3531; neighbours 4 O at 1.56–1.64 Å
O ×16 at 0.2384 0.1969 0.6879; neighbours 1 Si at 1.58 Å, 2 Pr at 2.39–2.47 Å
O ×16 at 0.7443 0.5785 0.5634; neighbours 2 Si at 1.61–1.64 Å, 1 Na at 2.55 Å
O ×16 at 0.5940 0.8841 0.8185; neighbours 1 Si at 1.56 Å, 1 Pr at 2.31 Å, 1 Na at 2.35 Å
O ×16 at 0.7877 0.0233 0.8313; neighbours 2 Si at 1.61–1.63 Å, 1 Na at 2.74 Å
O ×16 at 0.6662 0.3752 0.4356; neighbours 2 Si at 1.61–1.64 Å, 1 Na at 2.63 Å
O ×8 at 0.2581 0.2700 0.5000; neighbours 2 Si at 1.60 Å
O ×8 at 0.0306 0.6364 0.5000; neighbours 2 Si at 1.60 Å
O ×16 at 0.0583 0.8703 0.3333; neighbours 2 Si at 1.64 Å, 1 Pr at 2.76 Å
Volume 288.7 Å³ per formula unit, formation energy -1634 kcal/mol

---

### MoWTe3Se
Space group P3m1 (No. 156), 12 atoms in the conventional cell
Cell: a = 3.451 Å, c = 36.526 Å
Te ×1 at 0.6667 0.3333 0.3372; neighbours 3 W at 2.71 Å
Te ×1 at 0.6667 0.3333 0.7023; neighbours 3 W at 2.70 Å
Te ×1 at 0.0000 0.0000 0.0440; neighbours 3 Mo at 2.70 Å
Te ×1 at 0.0000 0.0000 0.1440; neighbours 3 Mo at 2.70 Å
Te ×1 at 0.6667 0.3333 0.2369; neighbours 3 W at 2.71 Å
Te ×1 at 0.6667 0.3333 0.6020; neighbours 3 W at 2.71 Å
Mo ×1 at 0.6667 0.3333 0.0940; neighbours 6 Te at 2.70 Å, 6 Mo at 3.45 Å
Mo ×1 at 0.6667 0.3333 0.4697; neighbours 6 Se at 2.56 Å
W ×1 at 0.0000 0.0000 0.2871; neighbours 6 Te at 2.71 Å, 6 W at 3.45 Å
W ×1 at 0.0000 0.0000 0.6522; neighbours 6 Te at 2.70 Å, 6 W at 3.45 Å
Se ×1 at 0.0000 0.0000 0.4256; neighbours 3 Mo at 2.56 Å
Se ×1 at 0.0000 0.0000 0.5137; neighbours 3 Mo at 2.56 Å
Volume 188.4 Å³ per formula unit, formation energy -41 kcal/mol

---

### CuV2P3O12
Space group P-1 (No. 2), 36 atoms in the conventional cell
Cell: a = 8.224 Å, b = 8.279 Å, c = 8.481 Å, α = 92.44 °, β = 117.74 °, γ = 118.57 °
V ×2 at 0.7169 0.1388 0.8614; neighbours 6 O at 1.91–2.09 Å
V ×2 at 0.2860 0.3553 0.6424; neighbours 6 O at 1.80–2.03 Å
Cu ×1 at 0.0000 0.0000 0.0000; neighbours 6 O at 2.02–2.30 Å
Cu ×1 at 0.0000 0.5000 0.5000; neighbours 6 O at 2.04–2.37 Å
P ×2 at 0.7956 0.0450 0.2519; neighbours 4 O at 1.50–1.56 Å
P ×2 at 0.2128 0.4511 0.9648; neighbours 4 O at 1.51–1.55 Å
P ×2 at 0.4847 0.7481 0.5356; neighbours 4 O at 1.49–1.56 Å
O ×2 at 0.1833 0.1133 0.6748; neighbours 1 P at 1.52 Å, 1 V at 1.86 Å
O ×2 at 0.3973 0.3293 0.5105; neighbours 1 P at 1.56 Å, 1 V at 1.80 Å
O ×2 at 0.8353 0.0488 0.0912; neighbours 1 P at 1.54 Å, 1 Cu at 2.02 Å, 1 V at 2.09 Å
O ×2 at 0.5630 0.5011 0.8776; neighbours 1 P at 1.52 Å, 1 V at 1.89 Å
O ×2 at 0.5746 0.0115 0.1852; neighbours 1 P at 1.50 Å, 1 V at 1.92 Å
O ×2 at 0.9758 0.2464 0.4158; neighbours 1 P at 1.56 Å, 1 V at 2.03 Å, 1 Cu at 2.07 Å
O ×2 at 0.0374 0.2509 0.9503; neighbours 1 P at 1.54 Å, 1 V at 2.03 Å, 1 Cu at 2.04 Å
O ×2 at 0.1809 0.4266 0.7687; neighbours 1 P at 1.55 Å, 1 V at 1.88 Å, 1 Cu at 2.37 Å
O ×2 at 0.6324 0.1968 0.6230; neighbours 1 P at 1.49 Å, 1 V at 1.97 Å
O ×2 at 0.3075 0.5872 0.5618; neighbours 1 P at 1.56 Å, 1 V at 2.02 Å, 1 Cu at 2.04 Å
O ×2 at 0.3272 0.0913 0.2728; neighbours 1 P at 1.52 Å, 1 V at 1.96 Å, 1 Cu at 2.30 Å
O ×2 at 0.8208 0.3893 0.0063; neighbours 1 P at 1.51 Å, 1 V at 1.91 Å
Volume 211.0 Å³ per formula unit, formation energy -968 kcal/mol

---

### Cu3V2O11
Space group P-1 (No. 2), 16 atoms in the conventional cell
Cell: a = 5.530 Å, b = 6.056 Å, c = 7.388 Å, α = 78.47 °, β = 83.24 °, γ = 64.01 °
V ×2 at 0.5266 0.9916 0.7384; neighbours 4 O at 1.62–1.85 Å
Cu ×1 at 0.0000 0.0000 0.0000; neighbours 6 O at 1.93–2.30 Å
Cu ×1 at 0.5000 0.5000 0.0000; neighbours 4 O at 1.82–1.85 Å
Cu ×1 at 0.0000 0.5000 0.0000; neighbours 4 O at 1.83–1.86 Å
O ×2 at 0.6973 0.1408 0.7682; neighbours 1 V at 1.62 Å, 1 Cu at 2.30 Å
O ×2 at 0.7769 0.8664 0.1617; neighbours 1 V at 1.67 Å, 1 Cu at 1.94 Å
O ×2 at 0.6880 0.6691 0.8649; neighbours 2 Cu at 1.85–1.86 Å, 1 V at 1.85 Å
O ×2 at 0.9333 0.4495 0.4850; neighbours 1 O at 1.21 Å
O ×1 at 0.5000 0.0000 0.5000; neighbours 2 V at 1.77 Å
O ×2 at 0.1727 0.6959 0.8986; neighbours 3 Cu at 1.82–1.93 Å
Volume 217.8 Å³ per formula unit, formation energy -463 kcal/mol

---

### Na9Ca4Ta2P9O36
Space group P1 (No. 1), 120 atoms in the conventional cell
Cell: a = 8.867 Å, b = 12.843 Å, c = 15.574 Å, α = 113.87 °, β = 105.54 °, γ = 90.02 °
Na: neighbours 4 to 9 O at 2.18–3.04 Å
Ca: neighbours 6 to 8 O at 2.19–3.07 Å
Ta: neighbours 6 O at 1.90–2.12 Å
P: neighbours 4 O at 1.47–1.63 Å
O: neighbours 1 P at 1.47–1.63 Å, 0 to 1 Ta at 1.90–2.12 Å, 0 to 3 Na at 2.18–3.04 Å, 0 to 2 Ca at 2.19–3.07 Å
Volume 775.4 Å³ per formula unit, formation energy -3871 kcal/mol

---

### KTiF4
Space group Pnma (No. 62), 48 atoms in the conventional cell
Cell: a = 12.049 Å, b = 7.698 Å, c = 7.905 Å
K ×4 at 0.9891 0.2500 0.8775; neighbours 7 F at 2.63–2.73 Å
K ×4 at 0.9697 0.2500 0.3752; neighbours 9 F at 2.70–3.00 Å
Ti ×8 at 0.7533 0.5010 0.6269; neighbours 6 F at 1.89–2.02 Å
F ×4 at 0.2139 0.2500 0.8305; neighbours 2 Ti at 2.02 Å, 1 K at 2.73 Å
F ×4 at 0.2042 0.2500 0.4153; neighbours 2 Ti at 2.01 Å, 1 K at 2.84 Å
F ×8 at 0.7435 0.5490 0.8769; neighbours 2 Ti at 2.01 Å, 1 K at 3.00 Å
F ×8 at 0.8995 0.0531 0.1127; neighbours 1 Ti at 1.89 Å, 3 K at 2.63–2.71 Å
F ×8 at 0.9065 0.0501 0.6391; neighbours 1 Ti at 1.89 Å, 3 K at 2.63–2.75 Å
Volume 91.7 Å³ per formula unit, formation energy -483 kcal/mol

* * *

## Relaxed crystal structure (±3 kJ/mol per atom)

### WCl4
Space group C2/m (No. 12), 20 atoms in the conventional cell
Cell: a = 11.694 Å, b = 6.435 Å, c = 8.044 Å, β = 131.11 °
W ×4 at 0.0000 0.2062 0.5000; neighbours 6 Cl at 2.28–2.50 Å, 1 W at 2.65 Å
Cl ×4 at 0.8158 0.5000 0.3430; neighbours 2 W at 2.50 Å
Cl ×4 at 0.7801 0.0000 0.3124; neighbours 2 W at 2.36 Å
Cl ×8 at 0.4752 0.7383 0.1948; neighbours 1 W at 2.28 Å
Volume 114.0 Å³ per formula unit, formation energy -467 kJ/mol